Polymorphs of Pu3Th (computed, machine-learned potential, ±3 kJ/mol)

1) I4/mmm, 112.0 Å³ per formula unit, relative energy 0.0 kJ/mol; a = 4.819 Å, c = 9.643 Å
   Pu (0.000, 0.500, 0.250): 8 Pu at 3.41 Å, 4 Th at 3.41 Å
   Pu (0.500, 0.500, 0.000): 6 Th at 3.41–4.82 Å, 8 Pu at 3.41 Å
   Th (0.000, 0.000, 0.000): 14 Pu at 3.41–4.82 Å, 4 Th at 4.82 Å
2) P6_3/mmc, 113.3 Å³ per formula unit, relative energy 10.8 kJ/mol; a = 6.853 Å, c = 5.570 Å
   Pu (0.327, 0.163, 0.750): 8 Pu at 3.36–3.49 Å, 4 Th at 3.43 Å
   Th (0.667, 0.333, 0.250): 12 Pu at 3.43 Å, 6 Th at 4.84 Å

Polymorphs of PuAl3 (±7 meV/atom)

a) P6_3/mmc, 76.1 Å³ per formula unit, relative energy 10 meV/atom; a = 6.167 Å, c = 4.620 Å
   Pu (0.667, 0.333, 0.250): 12 Al at 3.01–3.09 Å, 8 Pu at 4.24–4.62 Å
   Al (0.305, 0.152, 0.750): 6 Al at 2.82 Å, 4 Pu at 3.01–3.09 Å

b) R-3m, 75.8 Å³ per formula unit, relative energy 2 meV/atom; a = 6.096 Å, c = 21.210 Å
   Pu (0.667, 0.333, 0.333): 12 Al at 3.02–3.05 Å, 8 Pu at 4.28–4.64 Å
   Pu (0.333, 0.667, 0.448): 12 Al at 2.98–3.05 Å, 7 Pu at 4.15–4.64 Å
   Al (0.667, 0.833, 0.333): 4 Al at 2.89 Å, 4 Pu at 3.00–3.05 Å
   Al (0.153, 0.306, 0.556): 6 Al at 2.80–2.89 Å, 4 Pu at 2.98–3.05 Å

c) Pm-3m, 76.0 Å³ per formula unit, relative energy 0 meV/atom; a = 4.236 Å
   Pu (0.000, 0.000, 0.000): 12 Al at 3.00 Å, 6 Pu at 4.24 Å
   Al (0.000, 0.500, 0.500): 8 Al at 3.00 Å, 4 Pu at 3.00 Å

d) P6_3/mmc, 75.9 Å³ per formula unit, relative energy 0 meV/atom; a = 6.038 Å, c = 14.415 Å
   Pu (0.000, 0.000, 0.750): 12 Al at 2.98–3.02 Å, 6 Pu at 4.19 Å
   Pu (0.667, 0.333, 0.588): 12 Al at 2.99–3.02 Å, 7 Pu at 4.19–4.67 Å
   Al (0.025, 0.513, 0.750): 6 Al at 2.79–2.93 Å, 4 Pu at 2.99–3.02 Å
   Al (0.337, 0.168, 0.083): 6 Al at 2.93–2.99 Å, 4 Pu at 2.98–3.02 Å

Polymorphs of PuAs

A) Fm-3m, 49.8 Å³ per formula unit, relative energy 0 meV/atom
   Pu: 6 As at 2.92 Å, 12 Pu at 4.13 Å
   As: 6 Pu at 2.92 Å
B) Pm-3m, 44.0 Å³ per formula unit, relative energy 279 meV/atom
   Pu: 8 As at 3.06 Å, 6 Pu at 3.53 Å
   As: 8 Pu at 3.06 Å

Polymorphs of PuAu3 (±3 kJ/mol)

a) Fm-3m, 80.5 Å³ per formula unit, energy above the lowest 1.0 kJ/mol
   Pu: 14 Au at 2.97–3.43 Å
   Au: 4 Pu at 2.97 Å, 4 Au at 2.97 Å
   Au: 8 Au at 2.97 Å, 6 Pu at 3.43 Å
b) Cmcm, 81.1 Å³ per formula unit, energy above the lowest 0.0 kJ/mol
   Pu: 12 Au at 3.06–3.16 Å, 6 Pu at 4.31–4.38 Å
   Au: 8 Au at 2.91–3.38 Å, 4 Pu at 3.06–3.16 Å
   Au: 8 Au at 2.91–3.38 Å, 4 Pu at 3.06–3.14 Å

Polymorphs of PuGa (±0.3 kcal/mol)

A) P4/mmm, 43.0 Å³ per formula unit, energy above the lowest 1.5 kcal/mol
   Pu: 8 Ga at 3.10 Å, 10 Pu at 3.16–4.47 Å
   Ga: 8 Pu at 3.10 Å

B) I4/mmm, 43.4 Å³ per formula unit, energy above the lowest 0.0 kcal/mol
   Pu: 8 Ga at 3.11 Å, 10 Pu at 3.29–4.61 Å
   Pu: 8 Ga at 3.14 Å, 5 Pu at 3.15–3.29 Å
   Ga: 2 Ga at 2.68 Å, 8 Pu at 3.11–3.15 Å

Polymorphs of PuGa3 (±7 meV/atom)

A) R-3m, 75.5 Å³ per formula unit, energy above the lowest 0 meV/atom; a = 6.091 Å, c = 28.204 Å
   Pu (0.667, 0.333, 0.622): 12 Ga at 2.97–3.05 Å, 7 Pu at 4.24–4.52 Å
   Pu (0.667, 0.333, 0.462): 12 Ga at 2.97–3.05 Å, 7 Pu at 4.13–4.52 Å
   Ga (0.167, 0.833, 0.625): 8 Ga at 2.88–3.05 Å, 4 Pu at 3.01–3.05 Å
   Ga (0.301, 0.150, 0.542): 6 Ga at 2.75–2.88 Å, 4 Pu at 2.97–3.05 Å
B) P6_3/mmc, 75.8 Å³ per formula unit, energy above the lowest 3 meV/atom; a = 6.224 Å, c = 4.517 Å
   Pu (0.333, 0.667, 0.250): 12 Ga at 3.00–3.12 Å, 8 Pu at 4.24–4.52 Å
   Ga (0.849, 0.699, 0.250): 6 Ga at 2.78–2.81 Å, 4 Pu at 3.00–3.12 Å